Relaxed crystal structures (calculated, from a machine-learned potential, ±0.03 eV/atom)

Ba9Cu7Cl2O15
Space group P1 (No. 1), 33 atoms in the conventional cell
Cell: a = 6.219 Å, b = 10.752 Å, c = 10.825 Å, α = 119.23 °, β = 90.00 °, γ = 91.26 °
Ba ×1 at 0.4288 0.7825 0.2666; neighbours 6 O at 2.56–3.45 Å, 2 Cl at 3.11–3.75 Å
Ba ×1 at 0.9623 0.4899 0.0001; neighbours 5 O at 2.51–3.60 Å, 2 Cl at 3.13–3.32 Å
Ba ×1 at 0.5028 0.3911 0.1841; neighbours 6 O at 2.54–2.87 Å, 1 Cl at 3.53 Å
Ba ×1 at 0.4992 0.1974 0.7997; neighbours 6 O at 2.59–2.81 Å, 1 Cl at 3.48 Å
Ba ×1 at 0.5254 0.6056 0.8294; neighbours 5 O at 2.51–2.78 Å, 1 Cl at 3.48 Å
Ba ×1 at 0.4808 0.1761 0.3914; neighbours 5 O at 2.58–2.77 Å, 1 Cl at 3.45 Å
Ba ×1 at 0.5131 0.8094 0.6127; neighbours 6 O at 2.50–2.94 Å, 1 Cl at 3.55 Å
Ba ×1 at 0.9579 0.0103 0.5161; neighbours 5 O at 2.52–3.46 Å, 2 Cl at 3.12–3.26 Å
Ba ×1 at 0.0539 0.5216 0.4755; neighbours 5 O at 2.60–2.77 Å, 2 Cl at 3.18–3.50 Å
Cu ×1 at 0.0427 0.7205 0.8544; neighbours 4 O at 1.87–2.08 Å, 1 Cu at 2.44 Å
Cu ×1 at 0.9724 0.1437 0.2795; neighbours 4 O at 1.94–1.99 Å, 1 Cu at 2.44 Å
Cu ×1 at 0.0119 0.8515 0.7241; neighbours 4 O at 1.94–1.99 Å, 1 Cu at 2.44 Å
Cu ×1 at 0.0008 0.8705 0.1307; neighbours 4 O at 1.89–2.00 Å
Cu ×1 at 0.0010 0.2707 0.1448; neighbours 4 O at 1.93–1.99 Å, 1 Cu at 2.44 Å
Cu ×1 at 0.5114 0.9120 0.0839; neighbours 2 O at 1.88–1.90 Å
Cu ×1 at 0.0041 0.1266 0.8710; neighbours 4 O at 1.81–1.85 Å
Cl ×1 at 0.1282 0.3413 0.6674; neighbours 6 Ba at 3.26–3.50 Å
Cl ×1 at 0.8690 0.6848 0.3217; neighbours 7 Ba at 3.11–3.75 Å
O ×1 at 0.8547 0.7102 0.9840; neighbours 2 Cu at 1.87–1.89 Å, 2 Ba at 2.51–2.56 Å
O ×1 at 0.3497 0.6221 0.3759; neighbours 4 Ba at 2.54–2.60 Å
O ×1 at 0.1992 0.2568 0.9955; neighbours 2 Cu at 1.83–1.98 Å, 3 Ba at 2.61–2.91 Å
O ×1 at 0.2351 0.7199 0.7198; neighbours 2 Cu at 1.88–1.99 Å, 3 Ba at 2.50–2.78 Å
O ×1 at 0.1487 0.0067 0.3011; neighbours 2 Cu at 1.92–1.96 Å, 3 Ba at 2.58–2.88 Å
O ×1 at 0.8168 0.7014 0.7078; neighbours 2 Cu at 1.94–2.05 Å, 3 Ba at 2.69–2.76 Å
O ×1 at 0.8055 0.2442 0.9943; neighbours 2 Cu at 1.82–1.93 Å, 3 Ba at 2.69–2.77 Å
O ×1 at 0.7457 0.9901 0.2108; neighbours 3 Cu at 1.88–1.99 Å, 3 Ba at 2.62–3.46 Å
O ×1 at 0.1965 0.0060 0.7389; neighbours 2 Cu at 1.85–1.94 Å, 3 Ba at 2.59–2.85 Å
O ×1 at 0.5526 0.0153 0.5084; neighbours 5 Ba at 2.52–2.94 Å
O ×1 at 0.2072 0.2707 0.2783; neighbours 2 Cu at 1.93–1.98 Å, 3 Ba at 2.59–2.70 Å
O ×1 at 0.2666 0.7869 0.0188; neighbours 3 Cu at 1.90–2.08 Å, 3 Ba at 2.61–3.60 Å
O ×1 at 0.8046 1.0000 0.7516; neighbours 2 Cu at 1.81–1.98 Å, 3 Ba at 2.56–2.77 Å
O ×1 at 0.7909 0.2946 0.2932; neighbours 2 Cu at 1.94–1.99 Å, 3 Ba at 2.64–2.77 Å
O ×1 at 0.5605 0.4698 0.9684; neighbours 5 Ba at 2.51–3.45 Å
Volume 631.5 Å³ per formula unit, formation energy -1.939 eV/atom

Ba2CuV2ClO8
Space group Pnma (No. 62), 56 atoms in the conventional cell
Cell: a = 14.954 Å, b = 5.982 Å, c = 9.576 Å
Ba ×4 at 0.5364 0.2500 0.1515; neighbours 10 O at 2.68–3.45 Å, 1 Cl at 3.12 Å
Ba ×4 at 0.7520 0.2500 0.4807; neighbours 9 O at 2.83–3.54 Å, 3 Cl at 3.25–3.36 Å
V ×4 at 0.6334 0.7500 0.3086; neighbours 4 O at 1.65–1.75 Å
V ×4 at 0.8706 0.7500 0.3106; neighbours 4 O at 1.67–1.83 Å
Cu ×4 at 0.5000 0.5000 0.5000; neighbours 6 O at 1.82–2.42 Å
Cl ×4 at 0.7550 0.7500 0.6414; neighbours 4 Ba at 3.12–3.36 Å
O ×4 at 0.5906 0.7500 0.1498; neighbours 1 V at 1.65 Å, 4 Ba at 2.86–3.45 Å
O ×8 at 0.6023 0.5003 0.3851; neighbours 1 V at 1.73 Å, 1 Cu at 1.88 Å, 2 Ba at 2.84–2.87 Å
O ×8 at 0.8991 0.9773 0.4046; neighbours 1 V at 1.68 Å, 3 Ba at 2.68–2.89 Å
O ×4 at 0.7494 0.7500 0.2829; neighbours 2 V at 1.75–1.83 Å, 3 Ba at 2.89–3.54 Å
O ×4 at 0.5824 0.2500 0.6521; neighbours 1 V at 1.67 Å, 2 Cu at 2.42 Å, 1 Ba at 3.02 Å
O ×4 at 0.5392 0.7500 0.5889; neighbours 2 Cu at 1.82 Å, 1 Ba at 2.73 Å
Volume 214.1 Å³ per formula unit, formation energy -2.450 eV/atom